Crystal structures (calculated, machine-learned potential, ±0.05 eV per atom)

### AgTmS2
Space group R-3m (No. 166), 12 atoms in the conventional cell
Cell: a = 3.938 Å, c = 18.446 Å
Tm ×3 at 0.3333 0.6667 0.1667; neighbours 6 S at 2.70 Å
Ag ×3 at 0.0000 0.0000 0.0000; neighbours 6 S at 2.79 Å
S ×6 at 0.6667 0.3333 0.0878; neighbours 3 Tm at 2.70 Å, 3 Ag at 2.79 Å
Volume 82.6 Å³ per formula unit, formation energy -6.11 eV per formula unit

### AgYS2
Space group P4_12_12 (No. 92), 32 atoms in the conventional cell
Cell: a = 7.615 Å, c = 12.203 Å
Y ×8 at 0.4988 0.2500 0.1279; neighbours 6 S at 2.72–2.74 Å
Ag ×8 at 0.5167 0.7648 0.1772; neighbours 5 S at 2.50–3.24 Å
S ×8 at 0.7695 0.0195 0.1019; neighbours 2 Ag at 2.50–2.88 Å, 3 Y at 2.72–2.74 Å
S ×8 at 0.4796 0.2298 0.9048; neighbours 3 Ag at 2.50–3.24 Å, 3 Y at 2.72 Å
Volume 88.5 Å³ per formula unit, formation energy -6.28 eV per formula unit

### AgYbS2
Space group R-3m (No. 166), 12 atoms in the conventional cell
Cell: a = 3.916 Å, c = 18.517 Å
Yb ×3 at 0.3333 0.6667 0.1667; neighbours 6 S at 2.69 Å
Ag ×3 at 0.0000 0.0000 0.0000; neighbours 6 S at 2.79 Å
S ×6 at 0.6667 0.3333 0.0880; neighbours 3 Yb at 2.69 Å, 3 Ag at 2.79 Å
Volume 82.0 Å³ per formula unit, formation energy -5.43 eV per formula unit

### Ag3Sb
Space group P-6m2 (No. 187), 4 atoms in the conventional cell
Cell: a = 3.076 Å, c = 9.413 Å
Ag ×1 at 0.0000 0.0000 0.0000; neighbours 12 Ag at 2.84–3.08 Å
Ag ×2 at 0.3333 0.6667 0.7649; neighbours 9 Ag at 2.84–3.08 Å, 3 Sb at 3.06 Å
Sb ×1 at 0.0000 0.0000 0.5000; neighbours 6 Ag at 3.06 Å, 6 Sb at 3.08 Å
Volume 77.1 Å³ per formula unit, formation energy 0.57 eV per formula unit

### Ag3Sb
Space group Pmm2 (No. 25), 4 atoms in the conventional cell
Cell: a = 3.192 Å, b = 4.681 Å, c = 5.068 Å
Ag ×1 at 0.0000 0.0000 0.8297; neighbours 8 Ag at 2.88–3.19 Å, 4 Sb at 2.97 Å
Ag ×1 at 0.5000 0.0000 0.3493; neighbours 10 Ag at 2.91–3.19 Å, 2 Sb at 2.92 Å
Ag ×1 at 0.0000 0.5000 0.4977; neighbours 8 Ag at 2.88–3.19 Å, 4 Sb at 2.97–3.02 Å
Sb ×1 at 0.5000 0.5000 0.0033; neighbours 10 Ag at 2.92–3.02 Å, 2 Sb at 3.19 Å
Volume 75.7 Å³ per formula unit, formation energy 0.31 eV per formula unit

### AgSbSe2
Space group Fdd2 (No. 43), 32 atoms in the conventional cell
Cell: a = 8.094 Å, b = 11.456 Å, c = 8.191 Å
Ag ×8 at 0.5000 0.5000 0.7232; neighbours 6 Se at 2.73–3.07 Å
Sb ×8 at 0.2500 0.7500 0.9887; neighbours 4 Se at 2.61–2.88 Å
Se ×16 at 0.2334 0.4999 0.5187; neighbours 2 Sb at 2.61–2.88 Å, 3 Ag at 2.73–3.07 Å
Volume 94.9 Å³ per formula unit, formation energy -0.90 eV per formula unit